Relaxed crystal structures (computed, machine-learned potential, ±3 kJ/mol per atom)

### MnFe3Sn2P6O24
Space group R3 (No. 146), 108 atoms in the conventional cell
Cell: a = 8.653 Å, c = 20.080 Å
Mn ×3 at 0.6667 0.3333 0.1792
Fe ×3 at 0.6667 0.3333 0.4846
Fe ×3 at 0.6667 0.3333 0.6802
Fe ×3 at 0.6667 0.3333 0.9855
Sn ×3 at 0.6667 0.3333 0.3332
Sn ×3 at 0.6667 0.3333 0.8327
P ×9 at 0.6961 0.6944 0.7514
P ×9 at 0.0300 0.6643 0.9154
O ×9 at 0.8532 0.5430 0.6418
O ×9 at 0.5083 0.6695 0.7363
O ×9 at 0.7747 0.7783 0.8165
O ×9 at 0.6641 0.4985 0.7578
O ×9 at 0.1194 0.6714 0.8512
O ×9 at 0.0054 0.8272 0.9310
O ×9 at 0.8339 0.5007 0.9074
O ×9 at 0.6496 0.5218 0.0258
Volume 434.0 Å³ per formula unit, formation energy −7660 kJ/mol
Same arrangement of atoms: Co2Ti3P6TeO24, Co2Ti3SbP6O24

### Mn3FeSn2P6O24
Space group P1 (No. 1), 36 atoms in the conventional cell
Cell: a = 8.331 Å, b = 8.382 Å, c = 8.450 Å, α = 61.76 °, β = 62.32 °, γ = 62.33 °
Mn ×1 at 0.1596 0.1502 0.1551
Mn ×1 at 0.3447 0.3492 0.3415
Mn ×1 at 0.6449 0.6492 0.6502
Fe ×1 at 0.8501 0.8497 0.8483
Sn ×1 at 0.0007 0.9999 0.0018
Sn ×1 at 0.4990 0.4980 0.4991
P ×1 at 0.7508 0.0458 0.4532
P ×1 at 0.0443 0.4554 0.7503
P ×1 at 0.5623 0.2496 0.9387
P ×1 at 0.9412 0.5581 0.2476
P ×1 at 0.2527 0.9417 0.5625
P ×1 at 0.4482 0.7491 0.0498
O ×1 at 0.3197 0.0936 0.5311
O ×1 at 0.5310 0.3092 0.0932
O ×1 at 0.8960 0.0614 0.2500
O ×1 at 0.0857 0.5315 0.3221
O ×1 at 0.8342 0.9995 0.6002
O ×1 at 0.6000 0.2483 0.4419
O ×1 at 0.0570 0.2515 0.8979
O ×1 at 0.2476 0.4423 0.6014
O ×1 at 0.4121 0.1851 0.9606
O ×1 at 0.4362 0.6019 0.2541
O ×1 at 0.7674 0.0971 0.9131
O ×1 at 0.9833 0.4066 0.1766
O ×1 at 0.0007 0.6034 0.8298
O ×1 at 0.2454 0.9027 0.0663
O ×1 at 0.5852 0.4094 0.7350
O ×1 at 0.6026 0.8288 0.9967
O ×1 at 0.7350 0.5782 0.3941
O ×1 at 0.9187 0.7641 0.0935
O ×1 at 0.4107 0.7365 0.5834
O ×1 at 0.1882 0.9691 0.4116
O ×1 at 0.8909 0.5068 0.6710
O ×1 at 0.0991 0.9166 0.7650
O ×1 at 0.4830 0.6679 0.9092
O ×1 at 0.6714 0.8925 0.5039
Volume 437.1 Å³ per formula unit, formation energy −7839 kJ/mol

### Mn3Fe2TiP6O24
Space group P1 (No. 1), 36 atoms in the conventional cell
Cell: a = 8.206 Å, b = 8.321 Å, c = 8.502 Å, α = 118.72 °, β = 91.44 °, γ = 118.20 °
Ti ×1 at 0.8557 0.2867 0.1412
Mn ×1 at 0.1480 0.7189 0.8578
Mn ×1 at 0.3619 0.2931 0.6466
Mn ×1 at 0.6394 0.7054 0.3544
Fe ×1 at 0.9997 0.9989 0.0008
Fe ×1 at 0.5020 0.9972 0.4967
P ×1 at 0.2523 0.5029 0.4556
P ×1 at 0.5474 0.7987 0.0498
P ×1 at 0.9626 0.2206 0.7557
P ×1 at 0.0398 0.7921 0.2521
P ×1 at 0.4471 0.1989 0.9472
P ×1 at 0.7496 0.4921 0.5404
O ×1 at 0.1140 0.1803 0.6813
O ×1 at 0.3169 0.3781 0.4936
O ×1 at 0.0514 0.8435 0.1023
O ×1 at 0.5150 0.5858 0.8973
O ×1 at 0.9754 0.5530 0.1701
O ×1 at 0.2443 0.9355 0.3992
O ×1 at 0.2461 0.0145 0.9208
O ×1 at 0.4434 0.1669 0.7498
O ×1 at 0.1826 0.6167 0.6029
O ×1 at 0.5841 0.2992 0.5461
O ×1 at 0.0992 0.3299 0.2543
O ×1 at 0.3899 0.8349 0.0152
O ×1 at 0.6100 0.1705 0.9915
O ×1 at 0.9056 0.6625 0.7369
O ×1 at 0.4206 0.6909 0.4439
O ×1 at 0.8142 0.3794 0.3776
O ×1 at 0.5606 0.8340 0.2500
O ×1 at 0.7508 0.9834 0.0772
O ×1 at 0.7579 0.0646 0.6031
O ×1 at 0.0209 0.4527 0.8379
O ×1 at 0.4825 0.4130 0.0994
O ×1 at 0.9388 0.1676 0.9094
O ×1 at 0.6796 0.6124 0.5038
O ×1 at 0.8908 0.8252 0.3381
Volume 424.1 Å³ per formula unit, formation energy −8223 kJ/mol

### Mn2FeTi3P6O24
Space group R3 (No. 146), 108 atoms in the conventional cell
Cell: a = 8.556 Å, c = 20.780 Å
Ti ×3 at 0.0000 0.0000 0.8565
Ti ×3 at 0.0000 0.0000 0.6468
Ti ×3 at 0.0000 0.0000 0.3522
Mn ×3 at 0.0000 0.0000 0.0043
Mn ×3 at 0.0000 0.0000 0.5014
Fe ×3 at 0.0000 0.0000 0.1433
P ×9 at 0.0445 0.6731 0.4170
P ×9 at 0.6655 0.6296 0.5815
O ×9 at 0.9703 0.8017 0.6923
O ×9 at 0.4918 0.6409 0.5895
O ×9 at 0.6752 0.5464 0.5201
O ×9 at 0.8263 0.8254 0.5827
O ×9 at 0.1470 0.6731 0.4779
O ×9 at 0.8668 0.5020 0.4074
O ×9 at 0.0203 0.8389 0.4221
O ×9 at 0.8114 0.8127 0.3080
Volume 439.1 Å³ per formula unit, formation energy −9260 kJ/mol
Same arrangement of atoms: Ni2CrTi3P6O24, Li2NiTi3P6O24, CoMn2V3P6O24, CoNi2Ti3P6O24

### MnFeTiP3O12
Space group R3c (No. 161), 108 atoms in the conventional cell
Cell: a = 8.524 Å, c = 20.813 Å
Ti ×6 at 0.6667 0.3333 0.1878
Mn ×6 at 0.6667 0.3333 0.3356
Fe ×6 at 0.6667 0.3333 0.9784
P ×18 at 0.0402 0.3719 0.9158
O ×18 at 0.8659 0.5247 0.0228
O ×18 at 0.0217 0.1830 0.9224
O ×18 at 0.8520 0.3513 0.9119
O ×18 at 0.6652 0.1439 0.1431
Volume 218.2 Å³ per formula unit, formation energy −4441 kJ/mol
Same arrangement of atoms: MgFeTiP3O12, NaZnGaS3O12, NaYTaP3O12, CaCuTiP3O12

### Mn3Fe2VP6O24
Space group P1 (No. 1), 36 atoms in the conventional cell
Cell: a = 8.205 Å, b = 8.285 Å, c = 8.493 Å, α = 118.68 °, β = 91.48 °, γ = 118.19 °
Mn ×1 at 0.3627 0.2944 0.6476
Mn ×1 at 0.1472 0.7199 0.8577
Mn ×1 at 0.6384 0.7043 0.3549
V ×1 at 0.8580 0.2869 0.1393
Fe ×1 at 0.9996 0.0009 0.0016
Fe ×1 at 0.5035 0.9987 0.4980
P ×1 at 0.7493 0.4920 0.5384
P ×1 at 0.0403 0.7895 0.2521
P ×1 at 0.4498 0.1994 0.9485
P ×1 at 0.5476 0.8019 0.0510
P ×1 at 0.9620 0.2202 0.7554
P ×1 at 0.2503 0.5028 0.4555
O ×1 at 0.8911 0.8168 0.3403
O ×1 at 0.4857 0.4153 0.0992
O ×1 at 0.6752 0.6123 0.5058
O ×1 at 0.9061 0.6645 0.7354
O ×1 at 0.8132 0.3795 0.3760
O ×1 at 0.5846 0.2993 0.5466
O ×1 at 0.0461 0.8388 0.1012
O ×1 at 0.2449 0.9336 0.3975
O ×1 at 0.3878 0.8357 0.0183
O ×1 at 0.4429 0.1664 0.7498
O ×1 at 0.7507 0.9892 0.0781
O ×1 at 0.0182 0.4522 0.8363
O ×1 at 0.9812 0.5484 0.1683
O ×1 at 0.2477 0.0168 0.9240
O ×1 at 0.5647 0.8369 0.2510
O ×1 at 0.6110 0.1674 0.9881
O ×1 at 0.7578 0.0622 0.6023
O ×1 at 0.9394 0.1689 0.9105
O ×1 at 0.4181 0.6894 0.4411
O ×1 at 0.1839 0.6201 0.6044
O ×1 at 0.0956 0.3288 0.2546
O ×1 at 0.3133 0.3755 0.4920
O ×1 at 0.5175 0.5902 0.8969
O ×1 at 0.1144 0.1809 0.6822
Volume 422.0 Å³ per formula unit, formation energy −7958 kJ/mol

### Pb4MnFeV4O18
Space group P-1 (No. 2), 28 atoms in the conventional cell
Cell: a = 5.788 Å, b = 8.075 Å, c = 8.884 Å, α = 113.04 °, β = 90.30 °, γ = 90.87 °
Mn ×1 at 0.5000 0.0000 0.0000
V ×2 at 0.2512 0.9907 0.6793
V ×2 at 0.2596 0.5768 0.8134
Fe ×1 at 0.0000 0.0000 0.0000
Pb ×2 at 0.2417 0.2901 0.3813
Pb ×2 at 0.2438 0.6981 0.2605
O ×2 at 0.2520 0.4847 0.9481
O ×2 at 0.2453 0.7709 0.5492
O ×2 at 0.4967 0.9649 0.1986
O ×2 at 0.9983 0.0301 0.7968
O ×2 at 0.2544 0.1203 0.5739
O ×2 at 0.2460 0.1544 0.0760
O ×2 at 0.2668 0.8192 0.9139
O ×2 at 0.4988 0.5038 0.6924
O ×2 at 0.9858 0.4906 0.3084
Volume 382.0 Å³ per formula unit, formation energy −5141 kJ/mol

### Mn3Fe3Sb2O16
Space group P1 (No. 1), 24 atoms in the conventional cell
Cell: a = 5.751 Å, b = 5.805 Å, c = 9.115 Å, α = 91.44 °, β = 90.62 °, γ = 119.34 °
Mn ×1 at 0.8261 0.6584 0.7872
Mn ×1 at 0.1669 0.8281 0.2888
Mn ×1 at 0.6620 0.8284 0.2881
Fe ×1 at 0.3300 0.1585 0.7879
Fe ×1 at 0.8271 0.1608 0.7912
Fe ×1 at 0.1664 0.3306 0.2893
Sb ×1 at 0.6736 0.3386 0.5092
Sb ×1 at 0.3272 0.6639 0.0102
O ×1 at 0.3348 0.1628 0.4018
O ×1 at 0.5397 0.0460 0.6580
O ×1 at 0.6900 0.3437 0.8932
O ×1 at 0.9734 0.9852 0.6917
O ×1 at 0.9886 0.9799 0.1902
O ×1 at 0.8332 0.1657 0.3981
O ×1 at 0.5248 0.4862 0.6608
O ×1 at 0.9708 0.5056 0.6594
O ×1 at 0.1575 0.3285 0.9002
O ×1 at 0.8353 0.6685 0.3958
O ×1 at 0.0384 0.5332 0.1599
O ×1 at 0.4900 0.5304 0.1597
O ×1 at 0.3463 0.6865 0.3948
O ×1 at 0.1637 0.8302 0.8984
O ×1 at 0.4775 0.9608 0.1687
O ×1 at 0.6565 0.8196 0.9016
Volume 265.1 Å³ per formula unit, formation energy −3680 kJ/mol

Crystal structures of Li3Mn2Fe2O8 (±2 kcal/mol)

1) P-1, 140.6 Å³ per formula unit, energy above the lowest 0.0 kcal/mol
   Li: 6 O at 2.06–2.30 Å
   Mn: 6 O at 1.92–2.19 Å
   Fe: 6 O at 1.97–2.03 Å
   O: 1 to 2 Mn at 1.92–2.19 Å, 1 to 2 Fe at 1.97–2.03 Å, 2 to 3 Li at 2.06–2.30 Å
2) P-1, 140.5 Å³ per formula unit, energy above the lowest 1.8 kcal/mol
   Li: 6 O at 2.05–2.26 Å
   Mn: 6 O at 1.91–2.17 Å
   Fe: 6 O at 1.97–2.03 Å
   O: 1 to 2 Mn at 1.91–2.17 Å, 1 to 2 Fe at 1.97–2.03 Å, 2 to 3 Li at 2.05–2.26 Å